## Crystal structures (calculated, ±0.05 eV/atom)

### Mg2TiO
Space group P1 (No. 1), 32 atoms in the conventional cell
Cell: a = 5.747 Å, b = 5.842 Å, c = 18.995 Å, α = 87.49 °, β = 87.51 °, γ = 61.06 °
Mg ×1; neighbours 2 O at 2.05–2.07 Å, 4 Ti at 2.92–3.02 Å, 4 Mg at 2.95–3.29 Å
Mg ×1; neighbours 1 O at 2.02 Å, 3 Mg at 3.27–3.36 Å, 3 Ti at 3.34–3.37 Å
Mg ×1; neighbours 4 Ti at 2.87–2.95 Å, 6 Mg at 2.92–3.46 Å
Mg ×1; neighbours 1 O at 2.04 Å, 2 Ti at 3.26–3.34 Å, 3 Mg at 3.29–3.41 Å
Mg ×1; neighbours 2 O at 2.01–2.05 Å, 4 Mg at 3.01–3.26 Å, 4 Ti at 3.09–3.27 Å
Mg ×1; neighbours 3 O at 2.04–2.07 Å, 5 Ti at 2.95–3.42 Å, 4 Mg at 3.01–3.42 Å
Mg ×1; neighbours 4 Ti at 2.85–2.98 Å, 5 Mg at 3.05–3.42 Å
Mg ×1; neighbours 5 Mg at 2.89–3.06 Å, 5 Ti at 2.94–3.41 Å
Mg ×1; neighbours 1 O at 2.03 Å, 6 Mg at 2.94–3.39 Å, 4 Ti at 3.17–3.27 Å
Mg ×1; neighbours 5 Mg at 2.89–3.18 Å, 4 Ti at 3.00–3.19 Å
Mg ×1; neighbours 2 O at 2.01–2.02 Å, 5 Mg at 2.97–3.31 Å, 3 Ti at 3.15–3.29 Å
Mg ×1; neighbours 6 Mg at 2.85–3.27 Å, 4 Ti at 2.95–3.09 Å
Mg ×1; neighbours 2 O at 2.01 Å, 5 Mg at 2.83–3.43 Å, 4 Ti at 2.93–3.12 Å
Mg ×1; neighbours 1 O at 2.08 Å, 7 Mg at 3.31–3.46 Å, 3 Ti at 3.33–3.39 Å
Mg ×1; neighbours 6 Mg at 2.83–3.38 Å, 4 Ti at 2.85–3.01 Å
Mg ×1; neighbours 1 O at 2.01 Å, 4 Mg at 3.13–3.39 Å, 3 Ti at 3.39 Å
Ti ×1; neighbours 2 O at 1.97 Å, 2 Ti at 2.92 Å, 7 Mg at 2.92–3.39 Å
Ti ×1; neighbours 2 O at 1.94–1.96 Å, 7 Mg at 2.87–3.39 Å, 2 Ti at 2.92 Å
Ti ×1; neighbours 2 O at 1.92–1.97 Å, 8 Mg at 2.91–3.37 Å, 2 Ti at 2.93–2.96 Å
Ti ×1; neighbours 2 O at 1.95 Å, 7 Mg at 2.85–3.34 Å, 2 Ti at 2.93–2.96 Å
Ti ×1; neighbours 2 O at 1.94–1.96 Å, 2 Ti at 2.97 Å, 8 Mg at 3.00–3.42 Å
Ti ×1; neighbours 2 O at 1.92–2.00 Å, 8 Mg at 2.95–3.41 Å, 2 Ti at 2.97 Å
Ti ×1; neighbours 2 O at 1.97–2.00 Å, 9 Mg at 2.88–3.40 Å, 2 Ti at 2.93–2.98 Å
Ti ×1; neighbours 2 O at 1.95–1.99 Å, 6 Mg at 2.85–3.19 Å, 2 Ti at 2.93–2.98 Å
O ×1; neighbours 2 Ti at 1.94–1.97 Å, 2 Mg at 2.04–2.07 Å
O ×1; neighbours 2 Ti at 1.95–1.97 Å, 2 Mg at 2.02–2.05 Å
O ×1; neighbours 2 Ti at 1.92–1.95 Å, 2 Mg at 2.01–2.04 Å
O ×1; neighbours 2 Ti at 1.92–1.96 Å, 2 Mg at 2.04–2.05 Å
O ×1; neighbours 2 Ti at 1.94–2.00 Å, 2 Mg at 2.02–2.07 Å
O ×1; neighbours 2 Ti at 1.95–2.00 Å, 2 Mg at 2.01–2.08 Å
O ×1; neighbours 2 Ti at 1.97–1.99 Å, 2 Mg at 2.01–2.03 Å
O ×1; neighbours 2 Ti at 1.96 Å, 2 Mg at 2.01 Å
Volume 69.7 Å³ per formula unit, formation energy -1.086 eV/atom

### MgTi2O2F4
Space group C2 (No. 5), 18 atoms in the conventional cell
Cell: a = 5.465 Å, b = 5.677 Å, c = 7.992 Å, β = 90.43 °
Mg ×2; neighbours 3 F at 1.96–2.21 Å, 2 O at 2.05 Å
Ti ×4; neighbours 2 O at 1.83–2.21 Å, 4 F at 1.98–2.05 Å
O ×4; neighbours 2 Ti at 1.83–2.21 Å, 1 Mg at 2.05 Å
F ×4; neighbours 2 Ti at 2.00–2.05 Å, 1 Mg at 2.21 Å
F ×2; neighbours 2 Ti at 1.98 Å
F ×2; neighbours 1 Mg at 1.96 Å, 2 Ti at 2.04 Å
Volume 124.0 Å³ per formula unit, formation energy -3.187 eV/atom

### CsErZnTe3
Space group Cmcm (No. 63), 24 atoms in the conventional cell
Cell: a = 4.352 Å, b = 16.630 Å, c = 11.508 Å
Cs ×4; neighbours 8 Te at 3.78–4.06 Å, 2 Zn at 4.18 Å, 2 Cs at 4.35 Å, 2 Er at 5.12 Å
Er ×4; neighbours 6 Te at 3.04 Å, 4 Zn at 3.67 Å, 2 Er at 4.35 Å, 2 Cs at 5.12 Å
Zn ×4; neighbours 4 Te at 2.64–2.73 Å, 4 Er at 3.67 Å, 2 Cs at 4.18 Å
Te ×4; neighbours 2 Zn at 2.73 Å, 2 Er at 3.04 Å, 2 Cs at 3.78 Å
Te ×8; neighbours 1 Zn at 2.64 Å, 2 Er at 3.04 Å, 3 Cs at 3.83–4.06 Å
Volume 208.2 Å³ per formula unit, formation energy -1.323 eV/atom

### SiO2
Space group P-1 (No. 2), 48 atoms in the conventional cell
Cell: a = 4.988 Å, b = 12.606 Å, c = 14.764 Å, α = 103.04 °, β = 91.03 °, γ = 100.76 °
Si ×2; neighbours 4 O at 1.60 Å
Si ×2; neighbours 4 O at 1.60 Å
Si ×2; neighbours 4 O at 1.60 Å
Si ×2; neighbours 4 O at 1.60–1.62 Å
Si ×2; neighbours 4 O at 1.60 Å
Si ×2; neighbours 4 O at 1.60 Å
Si ×2; neighbours 4 O at 1.60 Å
Si ×2; neighbours 4 O at 1.61 Å
O ×2; neighbours 2 Si at 1.61 Å
O ×2; neighbours 2 Si at 1.60 Å
O ×2; neighbours 2 Si at 1.61 Å
O ×2; neighbours 2 Si at 1.61 Å
O ×2; neighbours 2 Si at 1.60 Å
O ×2; neighbours 2 Si at 1.61 Å
O ×2; neighbours 2 Si at 1.60 Å
O ×2; neighbours 2 Si at 1.61 Å
O ×2; neighbours 2 Si at 1.60 Å
O ×2; neighbours 2 Si at 1.61 Å
O ×2; neighbours 2 Si at 1.60 Å
O ×2; neighbours 2 Si at 1.61 Å
O ×2; neighbours 2 Si at 1.61 Å
O ×2; neighbours 2 Si at 1.60 Å
O ×2; neighbours 2 Si at 1.61 Å
O ×2; neighbours 2 Si at 1.61 Å
Volume 55.4 Å³ per formula unit, formation energy -3.160 eV/atom

### GaAs
Space group I-4m2 (No. 119), 4 atoms in the conventional cell
Cell: a = 5.047 Å, c = 2.898 Å
Ga ×2; neighbours 4 As at 2.63 Å, 2 Ga at 2.90 Å
As ×2; neighbours 4 Ga at 2.63 Å
Volume 36.9 Å³ per formula unit, formation energy -0.039 eV/atom

### ZnCr4O8
Space group Cm (No. 8), 26 atoms in the conventional cell
Cell: a = 13.939 Å, b = 2.914 Å, c = 9.154 Å, β = 130.93 °
Zn ×2; neighbours 5 O at 2.06–2.17 Å
Cr ×2; neighbours 6 O at 1.90–2.10 Å
Cr ×2; neighbours 6 O at 1.83–2.14 Å
Cr ×2; neighbours 6 O at 1.82–1.98 Å
Cr ×2; neighbours 6 O at 1.90–2.06 Å
O ×2; neighbours 3 Cr at 1.82–1.90 Å
O ×2; neighbours 3 Cr at 1.90 Å
O ×2; neighbours 3 Cr at 1.86–1.98 Å
O ×2; neighbours 3 Cr at 1.86–1.98 Å, 1 Zn at 2.17 Å
O ×2; neighbours 3 Cr at 1.92 Å
O ×2; neighbours 3 Cr at 1.98–2.14 Å, 2 Zn at 2.06 Å
O ×2; neighbours 2 Zn at 2.06 Å, 3 Cr at 2.06–2.10 Å
O ×2; neighbours 3 Cr at 1.83–1.95 Å
Volume 140.5 Å³ per formula unit, formation energy -2.001 eV/atom